Average voltages against Na, lowest structures at 0 K (calculated)

composition without Na,step,Na per unit of it,voltage against Na metal (V),± (V)
CoCPO7,Na2CoCPO7 to Na3CoCPO7,2 to 3,3.80,0.15
CoNiMnO6,Na2CoNiMnO6 to Na3CoNiMnO6,2 to 3,2.46,0.14
CoO2,NaCo3O6 to NaCo2O4,0.33 to 0.5,4.02,0.18
CoO2,NaCo2O4 to Na4Co7O14,0.5 to 0.57,3.43,0.4
CoO2,Na4Co7O14 to Na2Co3O6,0.57 to 0.67,3.27,0.3
CoO2,Na2Co3O6 to NaCoO2,0.67 to 1,2.76,0.14
CoO2,NaCoO2 to Na3CoO2,1 to 3,0.75,0.12
CoO3,Na3CoO3 to Na7Co2O6,3 to 3.5,0.95,0.16
CoO3,Na7Co2O6 to Na4CoO3,3.5 to 4,0.90,0.16

---

Polymorphs of Na3Co4O8 (±7 meV/atom)

1) Imm2, 148.4 Å³ per formula unit, relative energy 39 meV/atom
   Na: 6 O at 2.30–2.42 Å
   Co: 6 O at 1.88–1.93 Å
   O: 3 Co at 1.88–1.93 Å, 1 to 3 Na at 2.30–2.42 Å

2) R-3m, 146.7 Å³ per formula unit, relative energy 10 meV/atom
   Na: 6 O at 2.32 Å
   Co: 6 O at 1.89–1.92 Å
   O: 3 Co at 1.89–1.92 Å, 2 to 3 Na at 2.32 Å

3) Pmmn, 148.3 Å³ per formula unit, relative energy 0 meV/atom
   Na: 6 O at 2.28–2.54 Å
   Co: 6 O at 1.88–1.92 Å
   O: 3 Co at 1.88–1.92 Å, 2 to 3 Na at 2.28–2.54 Å

4) C2/m, 146.8 Å³ per formula unit, relative energy 7 meV/atom
   Na: 6 O at 2.29–2.37 Å
   Co: 6 O at 1.89–1.92 Å
   O: 3 Co at 1.89–1.92 Å, 2 to 3 Na at 2.29–2.37 Å

---

Polymorphs of Na3CoO3 (±5 kJ/mol)

a) P2_1/c, 101.5 Å³ per formula unit, energy above the lowest 25.2 kJ/mol
   Na: 5 O at 2.27–3.02 Å
   Na: 4 O at 2.26–2.44 Å
   Na: 5 O at 2.28–2.68 Å
   Co: 3 O at 1.76 Å
   O: 1 Co at 1.77 Å, 5 Na at 2.32–2.50 Å
   O: 1 Co at 1.76 Å, 5 Na at 2.28–3.02 Å
   O: 1 Co at 1.76 Å, 4 Na at 2.26–2.68 Å

b) P2_1/c, 93.5 Å³ per formula unit, energy above the lowest 7.2 kJ/mol
   Na: 5 O at 2.32–2.80 Å
   Na: 5 O at 2.21–2.84 Å
   Na: 4 O at 2.31–2.48 Å
   Co: 4 O at 1.79–1.96 Å
   O: 2 Co at 1.95 Å, 4 Na at 2.32–2.70 Å
   O: 1 Co at 1.79 Å, 6 Na at 2.31–2.84 Å
   O: 1 Co at 1.79 Å, 4 Na at 2.21–2.44 Å

c) P-1, 94.9 Å³ per formula unit, energy above the lowest 0.0 kJ/mol
   Na: 5 O at 2.28–2.58 Å
   Na: 4 O at 2.24–2.45 Å
   Na: 5 O at 2.32–2.55 Å
   Co: 4 O at 1.80–1.97 Å
   O: 1 Co at 1.80 Å, 5 Na at 2.28–2.48 Å
   O: 1 Co at 1.80 Å, 5 Na at 2.28–2.49 Å
   O: 2 Co at 1.95–1.97 Å, 4 Na at 2.24–2.58 Å

---

Polymorphs of Na2Li2CoO4 (±6 kJ/mol)

A) P2_1/c, 108.0 Å³ per formula unit, energy above the lowest 0.0 kJ/mol; a = 6.395 Å, b = 8.261 Å, c = 10.363 Å, β = 127.9 °
   Na: 5 to 6 O at 2.31–2.83 Å
   Li: 4 O at 1.87–2.07 Å
   Co: 4 O at 1.78–1.82 Å
   O: 1 Co at 1.78–1.82 Å, 2 Li at 1.87–2.07 Å, 2 to 3 Na at 2.31–2.83 Å

B) P1, 106.4 Å³ per formula unit, energy above the lowest 10.6 kJ/mol; a = 6.534 Å, b = 7.893 Å, c = 8.261 Å, α = 92.0 °, β = 90.8 °, γ = 90.4 °
   Na: 4 to 6 O at 2.18–2.94 Å
   Li: 3 to 4 O at 1.86–2.12 Å
   Co: 4 O at 1.72–1.85 Å
   O: 1 Co at 1.72–1.85 Å, 0 to 3 Li at 1.86–2.12 Å, 2 to 4 Na at 2.18–2.94 Å

---

Average voltages against Mg, lowest structures at 0 K (±0.13 V)

| composition without Mg | step | Mg per unit of it | voltage against Mg metal (V) |
| --- | --- | --- | --- |
| Na3CoO3 | Na3CoO3 to Na6MgCo2O6 | 0 to 0.5 | 1.52 |

---

Polymorphs of Na5CoO4 (±1.5 kcal/mol)

a) Pmn2_1, 132.9 Å³ per formula unit, energy above the lowest 0.7 kcal/mol; a = 7.557 Å, b = 6.002 Å, c = 5.861 Å
   Na: 4 to 5 O at 2.24–2.66 Å
   Co: 4 O at 1.87–1.92 Å
   O: 1 Co at 1.87–1.92 Å, 5 to 7 Na at 2.24–2.66 Å

b) Pbca, 138.7 Å³ per formula unit, energy above the lowest 1.8 kcal/mol; a = 10.208 Å, b = 10.518 Å, c = 10.332 Å
   Na: 4 O at 2.23–2.44 Å
   Co: 4 O at 1.86–1.93 Å
   O: 1 Co at 1.86–1.93 Å, 5 Na at 2.23–2.44 Å

c) Pbca, 135.2 Å³ per formula unit, energy above the lowest 0.0 kcal/mol; a = 5.917 Å, b = 17.803 Å, c = 10.265 Å
   Na: 4 to 6 O at 2.22–2.92 Å
   Co: 4 O at 1.85–1.90 Å
   O: 1 Co at 1.85–1.90 Å, 5 to 6 Na at 2.22–2.92 Å

---

Polymorphs of Na4MgCo2O6 (±8 kJ/mol)

a) P1, 182.4 Å³ per formula unit, relative energy 94.6 kJ/mol; a = 5.531 Å, b = 6.085 Å, c = 6.571 Å, α = 64.9 °, β = 72.7 °, γ = 67.3 °
   Na: 4 to 5 O at 2.19–2.82 Å
   Mg: 5 O at 1.97–2.28 Å
   Co: 3 O at 1.74–1.80 Å
   O: 1 Co at 1.74–1.80 Å, 0 to 1 Mg at 1.97–2.28 Å, 2 to 4 Na at 2.19–2.82 Å
b) Cm, 154.8 Å³ per formula unit, relative energy 138.2 kJ/mol; a = 5.356 Å, b = 9.159 Å, c = 6.797 Å, β = 111.8 °
   Na: 4 to 8 O at 2.17–2.84 Å
   Mg: 4 O at 1.89–2.08 Å
   Co: 5 O at 1.80–2.18 Å
   O: 0 to 1 Mg at 1.89–2.08 Å, 2 to 5 Na at 2.17–2.84 Å, 0 to 2 Co at 1.80–2.18 Å
c) P1, 176.3 Å³ per formula unit, relative energy 41.8 kJ/mol; a = 6.052 Å, b = 6.233 Å, c = 6.349 Å, α = 90.4 °, β = 118.0 °, γ = 118.9 °
   Na: 4 to 6 O at 2.21–2.90 Å
   Mg: 4 O at 1.94–2.01 Å
   Co: 4 O at 1.81–1.94 Å
   O: 1 to 2 Co at 1.81–1.94 Å, 0 to 1 Mg at 1.94–2.01 Å, 2 to 4 Na at 2.21–2.90 Å
d) P1, 164.3 Å³ per formula unit, relative energy 0.0 kJ/mol; a = 5.914 Å, b = 5.915 Å, c = 6.035 Å, α = 115.0 °, β = 92.1 °, γ = 116.5 °
   Na: 5 to 6 O at 2.22–2.92 Å
   Mg: 5 O at 1.99–2.25 Å
   Co: 4 O at 1.78–2.02 Å
   O: 1 to 2 Co at 1.78–2.02 Å, 0 to 1 Mg at 1.99–2.25 Å, 3 to 4 Na at 2.22–2.92 Å
e) P1, 169.4 Å³ per formula unit, relative energy 53.2 kJ/mol; a = 5.589 Å, b = 5.791 Å, c = 5.915 Å, α = 66.9 °, β = 76.6 °, γ = 76.9 °
   Na: 4 to 5 O at 2.22–3.03 Å
   Mg: 5 O at 2.02–2.10 Å
   Co: 4 O at 1.75–2.08 Å
   O: 1 to 2 Co at 1.75–2.08 Å, 2 to 4 Na at 2.22–3.03 Å, 0 to 1 Mg at 2.02–2.10 Å
f) P1, 182.4 Å³ per formula unit, relative energy 76.5 kJ/mol; a = 5.825 Å, b = 5.856 Å, c = 6.110 Å, α = 73.3 °, β = 72.9 °, γ = 69.3 °
   Na: 4 to 6 O at 2.26–2.61 Å
   Mg: 4 O at 1.96–1.97 Å
   Co: 3 O at 1.73–1.82 Å
   O: 1 Co at 1.73–1.82 Å, 2 to 4 Na at 2.26–2.61 Å, 0 to 1 Mg at 1.96–1.97 Å
g) Cm, 169.4 Å³ per formula unit, relative energy 73.6 kJ/mol; a = 6.107 Å, b = 11.231 Å, c = 4.941 Å, β = 91.3 °
   Na: 5 O at 2.20–2.75 Å
   Mg: 5 O at 2.06–2.13 Å
   Co: 4 O at 1.84–1.90 Å
   O: 1 to 2 Co at 1.84–1.90 Å, 0 to 1 Mg at 2.06–2.13 Å, 2 to 4 Na at 2.20–2.75 Å
h) P1, 190.3 Å³ per formula unit, relative energy 112.0 kJ/mol; a = 5.804 Å, b = 5.898 Å, c = 6.965 Å, α = 100.9 °, β = 104.2 °, γ = 118.2 °
   Na: 4 O at 2.20–2.46 Å
   Mg: 4 O at 1.90–2.05 Å
   Co: 3 to 4 O at 1.77–1.97 Å
   O: 0 to 2 Co at 1.77–1.97 Å, 0 to 1 Mg at 1.90–2.05 Å, 2 to 4 Na at 2.20–2.46 Å

---

Polymorphs of Na6CoO4 (±1.7 kcal/mol)

a) P6_3mc, 142.9 Å³ per formula unit, relative energy 0.0 kcal/mol
   Na: 4 O at 2.31–2.52 Å
   Na: 6 O at 2.31–2.97 Å
   Co: 4 O at 1.97–2.00 Å
   O: 1 Co at 1.97 Å, 9 Na at 2.31–2.97 Å
   O: 1 Co at 2.00 Å, 7 Na at 2.31–2.70 Å

b) P4_2/nmc, 146.3 Å³ per formula unit, relative energy 6.5 kcal/mol
   Na: 4 O at 2.25–2.38 Å
   Na: 4 O at 2.34 Å
   Co: 4 O at 2.05 Å
   O: 1 Co at 2.05 Å, 6 Na at 2.25–2.38 Å

c) I-43m, 148.5 Å³ per formula unit, relative energy 14.7 kcal/mol
   Na: 4 O at 2.29 Å
   Na: 4 O at 2.25–2.67 Å
   Co: 4 O at 2.03–2.27 Å
   O: 1 Co at 2.03 Å, 6 Na at 2.25–2.67 Å
   O: 4 Co at 2.27 Å
   O: 8 Na at 2.29–2.44 Å